# Relaxed crystal structures (computed, from a machine-learned potential, ±0.05 eV/atom)

### YbNdZn2
Space group Fm-3m (No. 225), 16 atoms in the conventional cell
Cell: a = 7.250 Å
Yb ×4 at 0.0000 0.0000 0.0000; neighbours 8 Zn at 3.14 Å, 6 Nd at 3.63 Å
Nd ×4 at 0.0000 0.5000 0.0000; neighbours 8 Zn at 3.14 Å, 6 Yb at 3.63 Å
Zn ×8 at 0.7500 0.2500 0.7500; neighbours 4 Nd at 3.14 Å, 4 Yb at 3.14 Å
Volume 95.3 Å³ per formula unit, formation energy -0.304 eV/atom

---

### NdZn3
Space group Pnma (No. 62), 16 atoms in the conventional cell
Cell: a = 6.630 Å, b = 4.518 Å, c = 10.272 Å
Nd ×4 at 0.7663 0.7500 0.6531; neighbours 15 Zn at 3.05–3.69 Å, 6 Nd at 3.87–4.96 Å
Zn ×4 at 0.0445 0.7500 0.1172; neighbours 5 Zn at 2.54–2.78 Å, 5 Nd at 3.08–3.50 Å
Zn ×4 at 0.4253 0.7500 0.1405; neighbours 5 Zn at 2.54–2.82 Å, 5 Nd at 3.05–3.35 Å
Zn ×4 at 0.7347 0.7500 0.9521; neighbours 6 Zn at 2.66–2.82 Å, 5 Nd at 3.06–3.69 Å
Volume 76.9 Å³ per formula unit, formation energy -0.355 eV/atom

---

### NdZn
Space group Pm-3m (No. 221), 2 atoms in the conventional cell
Cell: a = 3.636 Å
Nd ×1 at 0.0000 0.0000 0.0000; neighbours 8 Zn at 3.15 Å, 6 Nd at 3.64 Å
Zn ×1 at 0.5000 0.5000 0.5000; neighbours 8 Nd at 3.15 Å
Volume 48.1 Å³ per formula unit, formation energy -0.346 eV/atom

---

### Nd2Zn17
Space group R-3m (No. 166), 57 atoms in the conventional cell
Cell: a = 8.989 Å, c = 13.175 Å
Nd ×6 at 0.6667 0.3333 0.9977; neighbours 19 Zn at 3.12–3.45 Å, 1 Nd at 4.33 Å
Zn ×18 at 0.5038 0.0077 0.8467; neighbours 9 Zn at 2.56–2.86 Å, 3 Nd at 3.22–3.45 Å
Zn ×6 at 0.6667 0.3333 0.4324; neighbours 13 Zn at 2.61–2.95 Å, 1 Nd at 3.12 Å
Zn ×9 at 0.1667 0.3333 0.8333; neighbours 10 Zn at 2.58–2.74 Å, 2 Nd at 3.42 Å
Zn ×18 at 0.7054 0.0000 0.0000; neighbours 10 Zn at 2.58–2.95 Å, 2 Nd at 3.19 Å
Volume 307.3 Å³ per formula unit, formation energy -0.274 eV/atom

---

### Nd3Zn
Space group P6_3/mmc (No. 194), 8 atoms in the conventional cell
Cell: a = 6.868 Å, c = 5.327 Å
Nd ×6 at 0.6470 0.8235 0.2500; neighbours 14 Nd at 3.23–4.97 Å, 4 Zn at 3.25–3.44 Å
Zn ×2 at 0.6667 0.3333 0.2500; neighbours 12 Nd at 3.25–3.44 Å
Volume 108.8 Å³ per formula unit, formation energy -0.090 eV/atom

---

### Nd3Zr
Space group P6_3/mmc (No. 194), 8 atoms in the conventional cell
Cell: a = 7.056 Å, c = 5.604 Å
Nd ×6 at 0.3449 0.1725 0.7500; neighbours 12 Nd at 3.41–4.89 Å, 4 Zr at 3.42–3.53 Å
Zr ×2 at 0.6667 0.3333 0.2500; neighbours 12 Nd at 3.42–3.53 Å
Volume 120.8 Å³ per formula unit, formation energy 0.129 eV/atom